Crystal structures of Na5LiN2 (calculated, ±5 kJ/mol)

a) C2, 149.6 Å³ per formula unit, relative energy 24.5 kJ/mol; a = 5.558 Å, b = 8.172 Å, c = 6.606 Å, β = 94.2 °
   Na (0.500, 0.740, 0.500): 2 N at 2.38 Å
   Na (0.502, 0.086, 0.267): 2 N at 2.45–2.51 Å
   Na (0.500, 0.413, 0.000): 2 N at 2.33 Å
   Na (0.500, 0.768, 0.000): 2 N at 2.35 Å
   Li (0.500, 0.387, 0.500): 2 N at 1.93 Å
   N (0.771, 0.849, 0.271): 1 Li at 1.93 Å, 5 Na at 2.33–2.51 Å

b) Pm, 144.8 Å³ per formula unit, relative energy 34.2 kJ/mol; a = 4.356 Å, b = 4.380 Å, c = 7.588 Å, β = 90.1 °
   Na (0.595, 0.000, 0.044): 3 N at 2.56 Å
   Na (0.416, 0.500, 0.882): 3 N at 2.53–2.57 Å
   Na (0.419, 0.000, 0.373): 3 N at 2.54–2.59 Å
   Na (0.572, 0.500, 0.544): 3 N at 2.54–2.55 Å
   Na (0.998, 0.000, 0.706): 2 N at 2.18 Å
   Li (0.001, 0.500, 0.213): 2 N at 2.17–2.19 Å
   N (0.498, 0.000, 0.711): 8 Na at 2.18–2.59 Å
   N (0.504, 0.500, 0.211): 2 Li at 2.17–2.19 Å, 6 Na at 2.53–2.56 Å

c) P-1, 135.9 Å³ per formula unit, relative energy 0.0 kJ/mol; a = 4.695 Å, b = 5.069 Å, c = 6.355 Å, α = 73.9 °, β = 79.4 °, γ = 70.1 °
   Na (0.374, 0.285, 0.598): 3 N at 2.47–2.99 Å
   Na (0.000, 0.000, 0.000): 2 N at 2.35 Å
   Na (0.278, 0.379, 0.122): 3 N at 2.47–2.60 Å
   Li (0.000, 0.000, 0.500): 2 N at 1.93 Å
   N (0.770, 0.272, 0.265): 1 Li at 1.93 Å, 7 Na at 2.35–2.99 Å

d) P2/m, 144.9 Å³ per formula unit, relative energy 34.2 kJ/mol; a = 4.357 Å, b = 4.381 Å, c = 7.592 Å, β = 90.0 °
   Na (0.413, 0.500, 0.664): 3 N at 2.55–2.58 Å
   Na (0.578, 0.000, 0.831): 3 N at 2.54–2.56 Å
   Na (0.000, 0.500, 0.000): 2 N at 2.18 Å
   Li (0.000, 0.000, 0.500): 2 N at 2.18 Å
   N (0.500, 0.000, 0.500): 2 Li at 2.18 Å, 6 Na at 2.54 Å
   N (0.500, 0.500, 0.000): 8 Na at 2.18–2.58 Å

* * *

Relaxed crystal structures (±3 kJ/mol per atom)

ZrP2NO8
Space group P-1 (No. 2), 24 atoms in the conventional cell
Cell: a = 5.380 Å, b = 6.590 Å, c = 9.778 Å, α = 88.93 °, β = 89.59 °, γ = 89.77 °
Zr ×2 at 0.7415 0.2574 0.8405; neighbours 6 O at 2.01–2.13 Å
P ×2 at 0.2336 0.2483 0.0721; neighbours 4 O at 1.52 Å
P ×2 at 0.2544 0.1954 0.6103; neighbours 3 O at 1.45–1.49 Å
N ×2 at 0.2622 0.8821 0.6985; neighbours 1 O at 1.13 Å
O ×2 at 0.9856 0.2563 0.9970; neighbours 1 P at 1.53 Å, 1 Zr at 2.02 Å
O ×2 at 0.2559 0.4313 0.1642; neighbours 1 P at 1.52 Å, 1 Zr at 2.05 Å
O ×2 at 0.7517 0.9452 0.8408; neighbours 1 P at 1.52 Å, 1 Zr at 2.06 Å
O ×2 at 0.4443 0.2511 0.9663; neighbours 1 P at 1.53 Å, 1 Zr at 2.01 Å
O ×2 at 0.0346 0.2570 0.6936; neighbours 1 P at 1.49 Å, 1 Zr at 2.13 Å
O ×2 at 0.4982 0.2531 0.6699; neighbours 1 P at 1.49 Å, 1 Zr at 2.13 Å
O ×2 at 0.2601 0.7409 0.6342; neighbours 1 N at 1.13 Å
O ×2 at 0.7656 0.8503 0.5340; neighbours 1 P at 1.45 Å
Volume 173.3 Å³ per formula unit, formation energy -2593 kJ/mol

Pb3N2O8
Space group Pnma (No. 62), 52 atoms in the conventional cell
Cell: a = 7.491 Å, b = 5.707 Å, c = 18.538 Å
Pb ×4 at 0.5252 0.7500 0.8428; neighbours 6 O at 2.27–2.95 Å
Pb ×4 at 0.6425 0.7500 0.0333; neighbours 7 O at 2.35–3.03 Å
Pb ×4 at 0.8190 0.2500 0.9208; neighbours 7 O at 2.21–3.04 Å
N ×4 at 0.1114 0.7500 0.8905; neighbours 3 O at 1.23–1.29 Å
N ×4 at 0.3339 0.2500 0.7440; neighbours 3 O at 1.24 Å
O ×8 at 0.5939 0.0026 0.9335; neighbours 4 Pb at 2.21–2.37 Å
O ×4 at 0.3836 0.2500 0.8080; neighbours 1 N at 1.24 Å, 1 Pb at 2.95 Å
O ×8 at 0.3110 0.0603 0.7108; neighbours 1 N at 1.26 Å, 2 Pb at 2.67–2.95 Å
O ×4 at 0.9603 0.7500 0.9185; neighbours 1 N at 1.25 Å, 2 Pb at 3.04 Å
O ×4 at 0.2489 0.7500 0.9324; neighbours 1 N at 1.29 Å, 4 Pb at 2.65–3.03 Å
O ×4 at 0.1360 0.7500 0.8251; neighbours 1 N at 1.23 Å, 1 Pb at 2.93 Å
Volume 198.1 Å³ per formula unit, formation energy -928 kJ/mol